## Crystal structures (calculated, machine-learned potential, ±0.07 eV/atom)

### Li7Mn5O12
Space group P-1 (No. 2), 24 atoms in the conventional cell
Cell: a = 4.968 Å, b = 5.177 Å, c = 8.515 Å, α = 75.42 °, β = 85.82 °, γ = 77.71 °
Li ×2 at 0.7663 0.0991 0.9153; neighbours 6 O at 2.00–2.45 Å
Li ×2 at 0.2369 0.2380 0.7612; neighbours 6 O at 2.07–2.20 Å
Li ×2 at 0.7563 0.4322 0.5781; neighbours 5 O at 1.97–2.09 Å
Li ×1 at 0.0000 0.5000 0.0000; neighbours 6 O at 2.03–2.16 Å
Mn ×2 at 0.5008 0.6470 0.8384; neighbours 6 O at 1.85–2.00 Å, 2 Mn at 2.79–2.81 Å
Mn ×2 at 0.9972 0.8158 0.6750; neighbours 6 O at 1.88–2.27 Å, 1 Mn at 2.81 Å
Mn ×1 at 0.5000 0.0000 0.5000; neighbours 6 O at 1.91–2.23 Å
O ×2 at 0.6051 0.6768 0.0408; neighbours 2 Mn at 1.89 Å, 4 Li at 2.02–2.45 Å
O ×2 at 0.1369 0.8626 0.8637; neighbours 2 Mn at 1.88–1.94 Å, 4 Li at 2.04–2.16 Å
O ×2 at 0.6172 0.9894 0.7158; neighbours 3 Mn at 1.95–2.00 Å, 2 Li at 2.12–2.15 Å
O ×2 at 0.6378 0.3778 0.3622; neighbours 3 Mn at 1.92–2.23 Å, 3 Li at 2.07–2.20 Å
O ×2 at 0.1534 0.5409 0.2057; neighbours 2 Mn at 1.85–2.13 Å, 4 Li at 1.97–2.07 Å
O ×2 at 0.1366 0.1979 0.5301; neighbours 3 Mn at 1.91–2.27 Å, 3 Li at 2.07–2.14 Å
Volume 207.0 Å³ per formula unit, formation energy -2.181 eV/atom

### HoRu2Sn
Space group Fm-3m (No. 225), 16 atoms in the conventional cell
Cell: a = 6.509 Å
Ho ×4 at 0.5000 0.5000 0.5000; neighbours 8 Ru at 2.82 Å, 6 Sn at 3.25 Å, 12 Ho at 4.60 Å
Sn ×4 at 0.5000 0.0000 0.5000; neighbours 8 Ru at 2.82 Å, 6 Ho at 3.25 Å
Ru ×8 at 0.7500 0.2500 0.7500; neighbours 4 Sn at 2.82 Å, 4 Ho at 2.82 Å, 6 Ru at 3.25 Å
Volume 68.9 Å³ per formula unit, formation energy -0.444 eV/atom

### ThAl
Space group Cmcm (No. 63), 8 atoms in the conventional cell
Cell: a = 4.422 Å, b = 11.415 Å, c = 4.200 Å
Th ×4 at 0.5000 0.6445 0.2500; neighbours 7 Al at 3.16–3.31 Å, 10 Th at 3.89–4.42 Å
Al ×4 at 0.5000 0.9290 0.2500; neighbours 2 Al at 2.65 Å, 7 Th at 3.16–3.31 Å
Volume 53.0 Å³ per formula unit, formation energy -0.437 eV/atom

### Li2CuN
Space group Pbcm (No. 57), 16 atoms in the conventional cell
Cell: a = 6.919 Å, b = 4.948 Å, c = 5.176 Å
Li ×4 at 0.3761 0.7500 0.0000; neighbours 2 N at 1.99 Å
Li ×4 at 0.9357 0.1400 0.7500; neighbours 2 N at 2.03–2.19 Å
Cu ×4 at 0.2474 0.2500 0.5000; neighbours 2 N at 1.87 Å
N ×4 at 0.2302 0.5226 0.2500; neighbours 2 Cu at 1.87 Å, 4 Li at 1.99–2.19 Å
Volume 44.3 Å³ per formula unit, formation energy -0.288 eV/atom

### SmCu4In
Space group F-43m (No. 216), 24 atoms in the conventional cell
Cell: a = 7.233 Å
Sm ×4 at 0.7500 0.2500 0.2500; neighbours 12 Cu at 3.00 Å, 4 In at 3.13 Å
In ×4 at 0.0000 0.5000 0.0000; neighbours 12 Cu at 3.00 Å, 4 Sm at 3.13 Å
Cu ×16 at 0.6258 0.1258 0.6258; neighbours 6 Cu at 2.54–2.57 Å, 3 In at 3.00 Å, 3 Sm at 3.00 Å
Volume 94.6 Å³ per formula unit, formation energy -0.302 eV/atom

### NdNiC2
Space group Amm2 (No. 38), 8 atoms in the conventional cell
Cell: a = 3.751 Å, b = 4.528 Å, c = 6.090 Å
Nd ×2 at 0.5000 0.5000 0.5033; neighbours 8 C at 2.72–2.73 Å, 6 Ni at 3.02 Å, 8 Nd at 3.75–4.53 Å
Ni ×2 at 0.0000 0.5000 0.1149; neighbours 4 C at 1.96–2.00 Å, 6 Nd at 3.02 Å
C ×4 at 0.0000 0.3498 0.8059; neighbours 1 C at 1.36 Å, 2 Ni at 1.96–2.00 Å, 4 Nd at 2.72–2.73 Å
Volume 51.7 Å³ per formula unit, formation energy -0.366 eV/atom

### ZnTiO2
Space group C2/m (No. 12), 32 atoms in the conventional cell
Cell: a = 14.998 Å, b = 2.849 Å, c = 10.459 Å, β = 127.86 °
Ti ×4 at 0.4351 0.0000 0.5758; neighbours 5 O at 1.98–2.16 Å, 2 Ti at 2.85 Å
Ti ×4 at 0.3445 0.5000 0.2462; neighbours 5 O at 1.94–2.07 Å, 2 Ti at 2.85 Å
Zn ×4 at 0.1648 0.5000 0.2516; neighbours 5 O at 2.01–2.21 Å
Zn ×4 at 0.4445 0.5000 0.0622; neighbours 4 O at 2.05–2.22 Å
O ×4 at 0.6667 0.5000 0.5785; neighbours 3 Ti at 1.94–1.98 Å, 1 Zn at 2.01 Å
O ×4 at 0.5899 0.0000 0.8104; neighbours 3 Ti at 2.02–2.10 Å, 2 Zn at 2.22 Å
O ×4 at 0.4067 0.5000 0.7021; neighbours 3 Zn at 2.01–2.08 Å, 2 Ti at 2.16 Å
O ×4 at 0.2179 0.0000 0.1487; neighbours 3 Zn at 2.05–2.21 Å, 2 Ti at 2.07 Å
Volume 44.1 Å³ per formula unit, formation energy -2.114 eV/atom

### Li5Co2MnO8
Space group C2/m (No. 12), 32 atoms in the conventional cell
Cell: a = 9.571 Å, b = 2.792 Å, c = 9.869 Å, β = 100.27 °
Li ×4 at 0.2463 0.0000 0.3615; neighbours 6 O at 1.93–2.19 Å
Li ×4 at 0.2361 0.5000 0.1105; neighbours 6 O at 2.00–2.32 Å
Li ×2 at 0.0000 0.0000 0.0000; neighbours 6 O at 2.01–2.07 Å
Mn ×2 at 0.5000 0.5000 0.5000; neighbours 6 O at 1.89 Å, 2 Mn at 2.79 Å
Co ×4 at 0.4932 0.0000 0.2434; neighbours 6 O at 1.79–2.05 Å
O ×4 at 0.3878 0.5000 0.3214; neighbours 1 Mn at 1.89 Å, 2 Co at 1.96 Å, 3 Li at 2.03–2.32 Å
O ×4 at 0.3766 0.0000 0.0803; neighbours 1 Co at 1.79 Å, 5 Li at 2.00–2.07 Å
O ×4 at 0.3947 0.5000 0.8046; neighbours 2 Co at 1.87 Å, 4 Li at 1.93–2.14 Å
O ×4 at 0.3904 0.0000 0.5604; neighbours 2 Mn at 1.90 Å, 1 Co at 2.05 Å, 3 Li at 2.15–2.19 Å
Volume 129.8 Å³ per formula unit, formation energy -1.829 eV/atom